Crystal structures of NaW2O6 (computed, from a machine-learned potential, ±1.4 kcal/mol)

a) I4/mmm, 110.4 Å³ per formula unit, relative energy 0.0 kcal/mol; a = 7.624 Å, c = 7.600 Å
   Na (0.000, 0.000, 0.500): 12 O at 2.56–2.93 Å
   Na (0.500, 0.500, 0.500): 12 O at 2.46–2.79 Å
   W (0.250, 0.250, 0.750): 6 O at 1.91 Å
   O (0.229, 0.229, 0.000): 2 W at 1.91 Å, 2 Na at 2.46–2.93 Å
   O (0.000, 0.246, 0.729): 2 W at 1.91 Å, 2 Na at 2.56–2.79 Å
b) Fm-3m, 111.7 Å³ per formula unit, relative energy 0.4 kcal/mol; a = 7.645 Å
   Na (0.000, 0.000, 0.000): 12 O at 2.70 Å
   W (0.250, 0.250, 0.750): 6 O at 1.91 Å
   O (0.250, 0.000, 0.750): 2 W at 1.91 Å, 2 Na at 2.70 Å